Relaxed crystal structures (computed, ±1.2 kcal/mol per atom)

### Co2OF3
Space group Ama2 (No. 40), 48 atoms in the conventional cell
Cell: a = 6.690 Å, b = 12.808 Å, c = 6.167 Å
Co ×4 at 0.2500 0.6254 0.2490; neighbours 4 F at 2.01–2.03 Å, 2 O at 2.08–2.12 Å
Co ×4 at 0.2500 0.6371 0.7354; neighbours 2 O at 1.77–2.07 Å, 4 F at 1.97–2.04 Å
Co ×4 at 0.2500 0.8759 0.0027; neighbours 6 F at 1.93–2.04 Å
Co ×4 at 0.7500 0.6107 0.0005; neighbours 2 O at 1.77–2.07 Å, 4 F at 2.02 Å
O ×4 at 0.2500 0.5271 0.9812; neighbours 3 Co at 1.77–2.08 Å
O ×4 at 0.2500 0.7279 0.5180; neighbours 3 Co at 1.77–2.12 Å
F ×4 at 0.2500 0.5267 0.5067; neighbours 3 Co at 1.93–2.03 Å
F ×8 at 0.9468 0.6203 0.2503; neighbours 3 Co at 2.03 Å
F ×8 at 0.9465 0.6291 0.7542; neighbours 3 Co at 2.02 Å
F ×4 at 0.2500 0.7253 0.9978; neighbours 3 Co at 1.93–2.01 Å
Volume 66.0 Å³ per formula unit, formation energy -261 kcal/mol

### Ba4ZrRu3O12
Space group R-3m (No. 166), 60 atoms in the conventional cell
Cell: a = 5.777 Å, c = 28.711 Å
Ba ×6 at 0.6667 0.3333 0.6200; neighbours 12 O at 2.82–3.01 Å
Ba ×6 at 0.6667 0.3333 0.4620; neighbours 12 O at 2.89–3.03 Å
Zr ×3 at 0.6667 0.3333 0.3333; neighbours 6 O at 2.07 Å
Ru ×6 at 0.0000 0.0000 0.5872; neighbours 6 O at 1.97–2.00 Å, 1 Ru at 2.50 Å
Ru ×3 at 0.0000 0.0000 0.5000; neighbours 6 O at 2.00 Å, 2 Ru at 2.50 Å
O ×18 at 0.1636 0.8364 0.6255; neighbours 1 Ru at 1.97 Å, 1 Zr at 2.07 Å, 4 Ba at 2.89–3.03 Å
O ×18 at 0.1563 0.8437 0.4564; neighbours 2 Ru at 2.00 Å, 4 Ba at 2.82–2.94 Å
Volume 276.6 Å³ per formula unit, formation energy -1121 kcal/mol
Same arrangement of atoms: Ba4TbRu3O12, Ba4PrMn3O12, Ba4CeMn3O12, Ba4HoRu3O12

### MgEu5
Space group Cmmm (No. 65), 12 atoms in the conventional cell
Cell: a = 4.484 Å, b = 18.253 Å, c = 6.092 Å
Eu ×4 at 0.5000 0.8325 0.5000; neighbours 12 Eu at 3.76–4.48 Å
Eu ×2 at 0.0000 0.0000 0.5000; neighbours 4 Mg at 3.78 Å, 10 Eu at 3.79–4.48 Å
Eu ×4 at 0.0000 0.8441 0.0000; neighbours 2 Mg at 3.62 Å, 12 Eu at 3.79–4.48 Å
Mg ×2 at 0.5000 0.0000 0.0000; neighbours 8 Eu at 3.62–3.78 Å
Volume 249.3 Å³ per formula unit, formation energy 1 kcal/mol

### MgPbVO3
Space group Cm (No. 8), 12 atoms in the conventional cell
Cell: a = 5.197 Å, b = 5.197 Å, c = 7.732 Å, β = 90.71 °
Mg ×2 at 0.5216 0.0000 0.3139; neighbours 4 O at 1.97 Å
V ×2 at 0.5249 0.5000 0.5009; neighbours 5 O at 1.63–1.97 Å
Pb ×2 at 0.5243 0.5000 0.0124; neighbours 1 O at 2.33 Å
O ×2 at 0.5282 0.5000 0.7115; neighbours 1 V at 1.63 Å, 1 Pb at 2.33 Å
O ×4 at 0.7732 0.7500 0.4073; neighbours 2 Mg at 1.97 Å, 2 V at 1.97 Å
Volume 104.4 Å³ per formula unit, formation energy -273 kcal/mol

### NaCaHfWO6
Space group F-43m (No. 216), 40 atoms in the conventional cell
Cell: a = 7.955 Å
Na ×4 at 0.0000 0.0000 0.5000; neighbours 12 O at 2.81 Å
Ca ×4 at 0.0000 0.0000 0.0000; neighbours 12 O at 2.81 Å
Hf ×4 at 0.2500 0.7500 0.2500; neighbours 6 O at 2.04 Å
W ×4 at 0.2500 0.7500 0.7500; neighbours 6 O at 1.93 Å
O ×24 at 0.0069 0.7500 0.7500; neighbours 1 W at 1.93 Å, 1 Hf at 2.04 Å, 2 Ca at 2.81 Å, 2 Na at 2.81 Å
Volume 125.9 Å³ per formula unit, formation energy -659 kcal/mol
Same arrangement of atoms: BaSrEuBiO6, BaCrInWO6, BaSrCeBiO6, SrTbEuVO6

### Ba3Sn2S7
Space group P2_1/c (No. 14), 48 atoms in the conventional cell
Cell: a = 11.024 Å, b = 6.741 Å, c = 18.608 Å, β = 100.79 °
Ba ×4 at 0.2408 0.2756 0.8342; neighbours 8 S at 3.09–3.77 Å
Ba ×4 at 0.0109 0.2801 0.1080; neighbours 8 S at 3.06–3.76 Å
Ba ×4 at 0.5587 0.7686 0.8897; neighbours 9 S at 3.17–3.63 Å
Sn ×4 at 0.2252 0.8003 0.1957; neighbours 4 S at 2.35–2.50 Å
Sn ×4 at 0.7051 0.2969 0.9967; neighbours 4 S at 2.33–2.43 Å
S ×4 at 0.8248 0.0776 0.9331; neighbours 2 Sn at 2.43–2.50 Å, 3 Ba at 3.19–3.76 Å
S ×4 at 0.2672 0.6799 0.3814; neighbours 1 Sn at 2.37 Å, 4 Ba at 3.18–3.77 Å
S ×4 at 0.4992 0.2252 0.4390; neighbours 1 Sn at 2.33 Å, 4 Ba at 3.14–3.63 Å
S ×4 at 0.9544 0.0609 0.7698; neighbours 1 Sn at 2.38 Å, 4 Ba at 3.21–3.48 Å
S ×4 at 0.1812 0.0987 0.4892; neighbours 1 Sn at 2.38 Å, 4 Ba at 3.19–3.49 Å
S ×4 at 0.4060 0.9727 0.2471; neighbours 1 Sn at 2.35 Å, 3 Ba at 3.15–3.29 Å
S ×4 at 0.7482 0.5446 0.8079; neighbours 1 Sn at 2.35 Å, 3 Ba at 3.06–3.19 Å
Volume 339.6 Å³ per formula unit, formation energy -434 kcal/mol

### DyIr2B2
Space group Fddd (No. 70), 40 atoms in the conventional cell, origin choice 2
Cell: a = 5.753 Å, b = 9.218 Å, c = 10.829 Å
Dy ×8 at 0.8750 0.3750 0.8750; neighbours 10 B at 2.94–3.33 Å, 10 Ir at 3.03–4.04 Å, 4 Dy at 3.84 Å
B ×16 at 0.8750 0.6935 0.8750; neighbours 4 Ir at 2.06–2.16 Å, 5 Dy at 2.94–3.33 Å
Ir ×16 at 0.8750 0.8750 0.0017; neighbours 4 B at 2.06–2.16 Å, 3 Ir at 2.72–2.74 Å, 5 Dy at 3.03–4.04 Å
Volume 71.8 Å³ per formula unit, formation energy -82 kcal/mol

### Mg5Si9
Space group P1 (No. 1), 28 atoms in the conventional cell
Cell: a = 6.664 Å, b = 7.014 Å, c = 13.568 Å, α = 84.70 °, β = 79.02 °, γ = 62.16 °
Mg ×1 at 0.6312 0.0170 0.3108; neighbours 6 Si at 2.64–3.11 Å, 4 Mg at 3.20–3.39 Å
Mg ×1 at 0.6789 0.9732 0.5702; neighbours 5 Si at 2.65–2.97 Å, 4 Mg at 3.00–3.27 Å
Mg ×1 at 0.2092 0.2932 0.4805; neighbours 4 Si at 2.57–2.97 Å, 5 Mg at 2.93–3.40 Å
Mg ×1 at 0.7074 0.5430 0.6380; neighbours 6 Si at 2.72–3.13 Å, 3 Mg at 3.00–3.36 Å
Mg ×1 at 0.7889 0.2992 0.4416; neighbours 6 Si at 2.62–2.98 Å, 4 Mg at 2.93–3.39 Å
Mg ×1 at 0.2037 0.7740 0.5039; neighbours 5 Si at 2.57–3.03 Å, 2 Mg at 3.08–3.40 Å
Mg ×1 at 0.4681 0.9775 0.9310; neighbours 5 Si at 2.58–3.12 Å, 2 Mg at 3.08–3.31 Å
Mg ×1 at 0.4561 0.8404 0.1538; neighbours 6 Si at 2.73–2.98 Å, 4 Mg at 3.08–3.43 Å
Mg ×1 at 0.9696 0.4185 0.9769; neighbours 6 Si at 2.60–2.96 Å, 2 Mg at 3.26–3.31 Å
Mg ×1 at 0.0121 0.7666 0.1038; neighbours 6 Si at 2.78–3.12 Å, 4 Mg at 3.26–3.43 Å
Si ×1 at 0.3121 0.7758 0.8431; neighbours 3 Si at 2.34–2.38 Å, 1 Mg at 2.58 Å
Si ×1 at 0.5300 0.4825 0.0478; neighbours 3 Si at 2.36–2.41 Å, 3 Mg at 2.74–3.05 Å
Si ×1 at 0.9669 0.1032 0.6308; neighbours 2 Si at 2.37–2.41 Å, 5 Mg at 2.66–2.98 Å
Si ×1 at 0.1579 0.7214 0.2992; neighbours 3 Si at 2.37–2.45 Å, 4 Mg at 2.88–3.11 Å
Si ×1 at 0.9485 0.5399 0.7805; neighbours 3 Si at 2.39–2.46 Å, 2 Mg at 2.73 Å
Si ×1 at 0.0671 0.2786 0.2044; neighbours 4 Si at 2.32–2.41 Å, 1 Mg at 2.98 Å
Si ×1 at 0.3360 0.2510 0.7370; neighbours 4 Si at 2.36–2.50 Å, 2 Mg at 2.97–3.12 Å
Si ×1 at 0.7721 0.5990 0.2741; neighbours 3 Si at 2.32–2.41 Å, 4 Mg at 2.69–3.02 Å
Si ×1 at 0.7177 0.1341 0.7891; neighbours 4 Si at 2.35–2.50 Å, 1 Mg at 2.79 Å
Si ×1 at 0.2048 0.0323 0.3373; neighbours 2 Si at 2.38–2.45 Å, 5 Mg at 2.71–2.80 Å
Si ×1 at 0.7926 0.2056 0.1440; neighbours 3 Si at 2.40–2.51 Å, 3 Mg at 2.78–2.96 Å
Si ×1 at 0.9388 0.8027 0.8847; neighbours 3 Si at 2.36–2.50 Å, 3 Mg at 2.75–3.07 Å
Si ×1 at 0.3287 0.9397 0.6860; neighbours 3 Si at 2.34–2.37 Å, 2 Mg at 2.65–2.77 Å
Si ×1 at 0.5315 0.4284 0.2941; neighbours 3 Si at 2.37–2.51 Å, 2 Mg at 2.64–2.70 Å
Si ×1 at 0.3289 0.2758 0.0640; neighbours 2 Si at 2.32–2.36 Å, 4 Mg at 2.60–3.12 Å
Si ×1 at 0.6445 0.4505 0.8680; neighbours 4 Si at 2.35–2.46 Å, 2 Mg at 2.76–3.12 Å
Si ×1 at 0.8694 0.6746 0.4229; neighbours 2 Si at 2.41–2.42 Å, 6 Mg at 2.70–3.13 Å
Si ×1 at 0.4267 0.4024 0.5829; neighbours 1 Si at 2.36 Å, 5 Mg at 2.57–2.72 Å
Volume 275.3 Å³ per formula unit, formation energy 47 kcal/mol


Relaxed crystal structure

### SrMg14Zr
Space group P-6m2 (No. 187), 16 atoms in the conventional cell
Cell: a = 6.589 Å, c = 10.319 Å
Sr ×1 at 0.6667 0.3333 0.5000; neighbours 12 Mg at 3.30–3.33 Å
Mg ×3 at 0.6652 0.8326 0.0000; neighbours 10 Mg at 3.09–3.31 Å, 2 Zr at 3.29 Å
Mg ×3 at 0.6805 0.8402 0.5000; neighbours 10 Mg at 3.16–3.43 Å, 2 Sr at 3.30 Å
Mg ×6 at 0.8349 0.1651 0.2367; neighbours 10 Mg at 3.09–3.33 Å, 1 Zr at 3.11 Å, 1 Sr at 3.33 Å
Mg ×2 at 0.3333 0.6667 0.2566; neighbours 12 Mg at 3.20–3.30 Å
Zr ×1 at 0.6667 0.3333 0.0000; neighbours 12 Mg at 3.11–3.29 Å
Volume 388.0 Å³ per formula unit, formation energy 24 kcal/mol